# Relaxed crystal structures (computed, machine-learned potential, ±0.7 kcal/mol per atom)

MgHoMn2O6
Space group Pmn2_1 (No. 31), 20 atoms in the conventional cell
Cell: a = 7.382 Å, b = 5.344 Å, c = 5.095 Å
Ho ×2; neighbours 9 O at 2.21–3.04 Å
Mg ×2; neighbours 6 O at 2.07–2.35 Å
Mn ×4; neighbours 6 O at 1.91–1.98 Å
O ×2; neighbours 2 Mn at 1.94 Å, 1 Mg at 2.15 Å, 2 Ho at 2.21–3.04 Å
O ×4; neighbours 2 Mn at 1.91 Å, 1 Ho at 2.23 Å, 1 Mg at 2.35 Å
O ×4; neighbours 2 Mn at 1.95–1.98 Å, 1 Mg at 2.14 Å, 2 Ho at 2.44–2.59 Å
O ×2; neighbours 2 Mn at 1.96 Å, 1 Mg at 2.07 Å, 1 Ho at 2.27 Å
Volume 100.5 Å³ per formula unit, formation energy -617 kcal/mol

EuSi2N2O2
Space group P1 (No. 1), 28 atoms in the conventional cell
Cell: a = 7.075 Å, b = 7.230 Å, c = 7.247 Å, α = 88.78 °, β = 84.87 °, γ = 75.95 °
Eu ×1; neighbours 6 O at 2.51–2.65 Å, 1 N at 2.81 Å
Eu ×1; neighbours 6 O at 2.46–2.69 Å, 1 N at 2.93 Å
Eu ×1; neighbours 6 O at 2.49–2.65 Å, 1 N at 2.80 Å
Eu ×1; neighbours 6 O at 2.48–2.72 Å, 1 N at 2.91 Å
Si ×1; neighbours 1 O at 1.61 Å, 3 N at 1.71–1.75 Å
Si ×1; neighbours 1 O at 1.62 Å, 3 N at 1.73 Å
Si ×1; neighbours 1 O at 1.61 Å, 3 N at 1.73 Å
Si ×1; neighbours 1 O at 1.62 Å, 3 N at 1.73–1.75 Å
Si ×1; neighbours 1 O at 1.61 Å, 3 N at 1.72–1.74 Å
Si ×1; neighbours 1 O at 1.61 Å, 3 N at 1.73 Å
Si ×1; neighbours 1 O at 1.61 Å, 3 N at 1.74 Å
Si ×1; neighbours 1 O at 1.61 Å, 3 N at 1.73–1.75 Å
N ×1; neighbours 3 Si at 1.74–1.75 Å, 1 Eu at 2.80 Å
N ×1; neighbours 3 Si at 1.73 Å
N ×1; neighbours 3 Si at 1.73 Å, 1 Eu at 2.91 Å
N ×1; neighbours 3 Si at 1.72–1.75 Å, 1 Eu at 2.93 Å
N ×1; neighbours 3 Si at 1.73 Å, 1 Eu at 2.81 Å
N ×1; neighbours 3 Si at 1.73 Å
N ×1; neighbours 3 Si at 1.71–1.75 Å
N ×1; neighbours 3 Si at 1.73 Å
O ×1; neighbours 1 Si at 1.61 Å, 3 Eu at 2.48–2.65 Å
O ×1; neighbours 1 Si at 1.61 Å, 3 Eu at 2.46–2.65 Å
O ×1; neighbours 1 Si at 1.61 Å, 3 Eu at 2.49–2.72 Å
O ×1; neighbours 1 Si at 1.61 Å, 3 Eu at 2.53–2.69 Å
O ×1; neighbours 1 Si at 1.61 Å, 3 Eu at 2.51–2.69 Å
O ×1; neighbours 1 Si at 1.61 Å, 3 Eu at 2.51–2.66 Å
O ×1; neighbours 1 Si at 1.62 Å, 3 Eu at 2.50–2.64 Å
O ×1; neighbours 1 Si at 1.62 Å, 3 Eu at 2.51–2.62 Å
Volume 89.5 Å³ per formula unit, formation energy -380 kcal/mol